# Crystal structures (calculated, ±5 kJ/mol per atom)

Nd2FeCo3Si4
Space group P-4m2 (No. 115), 10 atoms in the conventional cell
Cell: a = 3.951 Å, c = 9.842 Å
Nd ×2 at 0.0000 0.5000 0.2517; neighbours 10 Si at 3.08–3.65 Å, 6 Co at 3.14–3.17 Å, 2 Fe at 3.14 Å, 4 Nd at 3.95 Å
Fe ×1 at 0.0000 0.0000 0.5000; neighbours 4 Si at 2.28 Å, 4 Co at 2.79 Å, 4 Nd at 3.14 Å
Co ×1 at 0.5000 0.5000 0.0000; neighbours 4 Si at 2.30 Å, 4 Co at 2.79 Å, 4 Nd at 3.17 Å
Co ×1 at 0.5000 0.5000 0.5000; neighbours 4 Si at 2.28 Å, 4 Fe at 2.79 Å, 4 Nd at 3.14 Å
Co ×1 at 0.0000 0.0000 0.0000; neighbours 4 Si at 2.30 Å, 4 Co at 2.79 Å, 4 Nd at 3.17 Å
Si ×2 at 0.5000 0.0000 0.3834; neighbours 2 Co at 2.28 Å, 2 Fe at 2.28 Å, 1 Si at 2.60 Å, 5 Nd at 3.08–3.59 Å
Si ×2 at 0.0000 0.5000 0.8808; neighbours 4 Co at 2.30 Å, 1 Si at 2.60 Å, 5 Nd at 3.08–3.65 Å
Volume 153.7 Å³ per formula unit, formation energy −715 kJ/mol
Same arrangement of atoms: Eu2IrPd3Si4

Nd2Fe3CoSi4
Space group P-4m2 (No. 115), 10 atoms in the conventional cell
Cell: a = 3.985 Å, c = 9.786 Å
Nd ×2 at 0.0000 0.5000 0.2502; neighbours 10 Si at 3.11–3.59 Å, 6 Fe at 3.15 Å, 2 Co at 3.15 Å, 4 Nd at 3.98 Å
Fe ×1 at 0.5000 0.5000 0.0000; neighbours 4 Si at 2.30 Å, 4 Fe at 2.82 Å, 4 Nd at 3.16 Å
Fe ×1 at 0.5000 0.5000 0.5000; neighbours 4 Si at 2.29 Å, 4 Co at 2.82 Å, 4 Nd at 3.15 Å
Fe ×1 at 0.0000 0.0000 0.0000; neighbours 4 Si at 2.30 Å, 4 Fe at 2.82 Å, 4 Nd at 3.16 Å
Co ×1 at 0.0000 0.0000 0.5000; neighbours 4 Si at 2.29 Å, 4 Fe at 2.82 Å, 4 Nd at 3.15 Å
Si ×2 at 0.5000 0.0000 0.3842; neighbours 2 Fe at 2.29 Å, 2 Co at 2.29 Å, 1 Si at 2.62 Å, 5 Nd at 3.11–3.58 Å
Si ×2 at 0.0000 0.5000 0.8835; neighbours 4 Fe at 2.30 Å, 1 Si at 2.62 Å, 5 Nd at 3.11–3.59 Å
Volume 155.4 Å³ per formula unit, formation energy −632 kJ/mol
Same arrangement of atoms: Ce2Ru3CoGe4, Eu2IrPd3Si4

Co2NiFe3P6O24
Space group R3 (No. 146), 108 atoms in the conventional cell
Cell: a = 8.436 Å, c = 20.087 Å
Fe ×3 at 0.6667 0.3333 0.9795; neighbours 6 O at 1.92–2.09 Å
Fe ×3 at 0.6667 0.3333 0.1918; neighbours 6 O at 1.90–2.03 Å
Fe ×3 at 0.6667 0.3333 0.6881; neighbours 6 O at 1.88–2.07 Å
Co ×3 at 0.6667 0.3333 0.3319; neighbours 6 O at 2.11 Å
Co ×3 at 0.6667 0.3333 0.8340; neighbours 6 O at 2.01–2.05 Å
Ni ×3 at 0.6667 0.3333 0.4732; neighbours 6 O at 1.85–1.88 Å
P ×9 at 0.0410 0.3791 0.9137; neighbours 4 O at 1.50–1.56 Å
P ×9 at 0.0022 0.7030 0.7539; neighbours 4 O at 1.49–1.57 Å
O ×9 at 0.8442 0.3040 0.6422; neighbours 1 P at 1.50 Å, 1 Fe at 1.88 Å
O ×9 at 0.0267 0.1921 0.9252; neighbours 1 P at 1.54 Å, 1 Fe at 2.03 Å, 1 Co at 2.12 Å
O ×9 at 0.1340 0.4786 0.8494; neighbours 1 P at 1.53 Å, 1 Ni at 1.85 Å
O ×9 at 0.8419 0.3431 0.9039; neighbours 1 P at 1.56 Å, 1 Co at 2.01 Å, 1 Fe at 2.09 Å
O ×9 at 0.0066 0.8031 0.8157; neighbours 1 P at 1.49 Å, 1 Fe at 1.90 Å
O ×9 at 0.1779 0.6861 0.7439; neighbours 1 P at 1.57 Å, 1 Ni at 1.88 Å, 1 Co at 2.11 Å
O ×9 at 0.8369 0.5070 0.7616; neighbours 1 P at 1.55 Å, 1 Co at 2.05 Å, 1 Fe at 2.07 Å
O ×9 at 0.8670 0.5346 0.0241; neighbours 1 P at 1.51 Å, 1 Fe at 1.92 Å
Volume 412.6 Å³ per formula unit, formation energy −6930 kJ/mol
Same arrangement of atoms: Co2MnV3P6O24, NiMn2V3P6O24, CrFe3Sn2P6O24, Li2NiTi3P6O24

CoNi2Fe3P6O24
Space group R3 (No. 146), 108 atoms in the conventional cell
Cell: a = 8.427 Å, c = 20.173 Å
Fe ×3 at 0.6667 0.3333 0.4756; neighbours 6 O at 1.89–2.03 Å
Fe ×3 at 0.6667 0.3333 0.6899; neighbours 6 O at 1.92–2.06 Å
Fe ×3 at 0.6667 0.3333 0.9762; neighbours 6 O at 1.88–2.03 Å
Co ×3 at 0.6667 0.3333 0.1923; neighbours 6 O at 1.83–1.89 Å
Ni ×3 at 0.6667 0.3333 0.3337; neighbours 6 O at 2.09–2.11 Å
Ni ×3 at 0.6667 0.3333 0.8340; neighbours 6 O at 2.07–2.09 Å
P ×9 at 0.9971 0.2896 0.7507; neighbours 4 O at 1.50–1.55 Å
P ×9 at 0.6315 0.9617 0.9147; neighbours 4 O at 1.50–1.58 Å
O ×9 at 0.6606 0.1307 0.6442; neighbours 1 P at 1.51 Å, 1 Fe at 1.92 Å
O ×9 at 0.1710 0.4774 0.7410; neighbours 1 P at 1.54 Å, 1 Fe at 2.03 Å, 1 Ni at 2.11 Å
O ×9 at 0.0007 0.1906 0.8148; neighbours 1 P at 1.55 Å, 1 Co at 1.83 Å
O ×9 at 0.8320 0.3173 0.7613; neighbours 1 P at 1.54 Å, 1 Fe at 2.06 Å, 1 Ni at 2.07 Å
O ×9 at 0.5366 0.8593 0.8529; neighbours 1 P at 1.50 Å, 1 Fe at 1.89 Å
O ×9 at 0.8265 0.9808 0.9228; neighbours 1 P at 1.58 Å, 1 Co at 1.89 Å, 1 Ni at 2.09 Å
O ×9 at 0.6603 0.1553 0.9074; neighbours 1 P at 1.53 Å, 1 Fe at 2.03 Å, 1 Ni at 2.09 Å
O ×9 at 0.8701 0.3557 0.0228; neighbours 1 P at 1.50 Å, 1 Fe at 1.88 Å
Volume 413.5 Å³ per formula unit, formation energy −6923 kJ/mol
Same arrangement of atoms: Cr2Fe3VP6O24, Ni2Ti3VP6O24, Cu2Ti3VP6O24, Mn2Fe3VP6O24

Sr4CoNiFe2O12
Space group R3m (No. 160), 60 atoms in the conventional cell
Cell: a = 5.376 Å, c = 26.355 Å
Sr ×3 at 0.0000 0.0000 0.2503; neighbours 12 O at 2.66–2.69 Å
Sr ×3 at 0.3333 0.6667 0.1663; neighbours 12 O at 2.68 Å
Sr ×3 at 0.0000 0.0000 0.0005; neighbours 12 O at 2.68–2.71 Å
Sr ×3 at 0.6667 0.3333 0.0832; neighbours 12 O at 2.69–2.70 Å
Fe ×3 at 0.0000 0.0000 0.1239; neighbours 6 O at 1.87–1.93 Å
Fe ×3 at 0.6667 0.3333 0.2090; neighbours 6 O at 1.87–1.90 Å
Co ×3 at 0.3333 0.6667 0.2937; neighbours 6 O at 1.86–1.95 Å
Ni ×3 at 0.3333 0.6667 0.0418; neighbours 6 O at 1.91 Å
O ×9 at 0.8329 0.6658 0.1670; neighbours 2 Fe at 1.90–1.93 Å, 4 Sr at 2.69 Å
O ×9 at 0.1657 0.3315 0.0838; neighbours 1 Fe at 1.87 Å, 1 Ni at 1.91 Å, 4 Sr at 2.68 Å
O ×9 at 0.5013 0.0026 0.2493; neighbours 1 Fe at 1.87 Å, 1 Co at 1.95 Å, 4 Sr at 2.69–2.71 Å
O ×9 at 0.1661 0.3323 0.3327; neighbours 1 Co at 1.86 Å, 1 Ni at 1.91 Å, 4 Sr at 2.66–2.70 Å
Volume 219.9 Å³ per formula unit, formation energy −3942 kJ/mol

CoFeO4
Space group P2/c (No. 13), 12 atoms in the conventional cell
Cell: a = 4.134 Å, b = 5.263 Å, c = 4.729 Å, β = 90.24 °
Fe ×2 at 0.5000 0.8519 0.2500; neighbours 6 O at 1.83–1.88 Å
Co ×2 at 0.0000 0.3575 0.2500; neighbours 6 O at 1.85–1.88 Å
O ×4 at 0.7395 0.1118 0.4242; neighbours 2 Fe at 1.84–1.88 Å, 1 Co at 1.88 Å
O ×4 at 0.7583 0.6120 0.4188; neighbours 1 Fe at 1.83 Å, 2 Co at 1.85 Å
Volume 51.4 Å³ per formula unit, formation energy −651 kJ/mol